Relaxed crystal structures (computed, ±0.03 eV/atom)

### Li20Nb19O60
Space group P1 (No. 1), 198 atoms in the conventional cell
Cell: a = 5.484 Å, b = 9.105 Å, c = 42.473 Å, α = 92.16 °, β = 92.53 °, γ = 94.65 °
Li: neighbours 5 to 6 O at 1.87–2.48 Å
Nb: neighbours 6 O at 1.77–2.25 Å
O: neighbours 1 to 2 Nb at 1.77–2.25 Å, 1 to 2 Li at 1.87–2.48 Å, 0 to 1 O at 1.50 Å
Volume 1055.0 Å³ per formula unit, formation energy −2.637 eV/atom

### LiNbO3
Space group C2/c (No. 15), 40 atoms in the conventional cell
Cell: a = 5.527 Å, b = 8.758 Å, c = 9.762 Å, β = 93.92 °
Li ×4; neighbours 4 O at 1.96–2.08 Å
Li ×4; neighbours 6 O at 2.05–2.28 Å
Nb ×8; neighbours 6 O at 1.87–2.11 Å
O ×8; neighbours 2 Nb at 1.87–2.11 Å, 1 Li at 2.11 Å
O ×8; neighbours 2 Nb at 1.94–2.02 Å, 2 Li at 2.08–2.28 Å
O ×8; neighbours 2 Nb at 1.92–2.09 Å, 2 Li at 1.96–2.05 Å
Volume 58.9 Å³ per formula unit, formation energy −2.723 eV/atom

### Li7Nb12O24
Space group P-1 (No. 2), 43 atoms in the conventional cell
Cell: a = 5.058 Å, b = 8.768 Å, c = 10.761 Å, α = 82.18 °, β = 76.83 °, γ = 90.00 °
Li ×2; neighbours 6 O at 2.11–2.16 Å
Li ×2; neighbours 6 O at 2.10–2.18 Å
Li ×1; neighbours 6 O at 2.13–2.16 Å
Li ×2; neighbours 6 O at 2.09–2.19 Å
Nb ×2; neighbours 6 O at 2.04–2.11 Å, 4 Nb at 2.85–2.89 Å
Nb ×2; neighbours 6 O at 2.09–2.13 Å, 3 Nb at 2.88 Å
Nb ×2; neighbours 6 O at 2.06–2.13 Å, 3 Nb at 2.84–2.88 Å
Nb ×2; neighbours 6 O at 2.07–2.11 Å, 2 Nb at 2.85–2.88 Å
Nb ×2; neighbours 6 O at 2.04–2.11 Å, 2 Nb at 2.84 Å
Nb ×2; neighbours 6 O at 2.08–2.13 Å, 2 Nb at 2.84–2.88 Å
O ×2; neighbours 3 Nb at 2.09–2.12 Å, 2 Li at 2.11 Å
O ×2; neighbours 3 Nb at 2.09–2.12 Å, 2 Li at 2.12–2.18 Å
O ×2; neighbours 3 Nb at 2.08–2.11 Å, 2 Li at 2.15 Å
O ×2; neighbours 3 Nb at 2.06–2.08 Å, 1 Li at 2.10 Å
O ×2; neighbours 3 Nb at 2.09–2.11 Å, 2 Li at 2.11–2.14 Å
O ×2; neighbours 3 Nb at 2.04–2.10 Å, 1 Li at 2.14 Å
O ×2; neighbours 3 Nb at 2.08–2.13 Å, 2 Li at 2.12–2.17 Å
O ×2; neighbours 3 Nb at 2.10 Å, 2 Li at 2.11–2.16 Å
O ×2; neighbours 3 Nb at 2.07–2.13 Å, 2 Li at 2.15–2.17 Å
O ×2; neighbours 2 Li at 2.09–2.14 Å, 3 Nb at 2.09–2.13 Å
O ×2; neighbours 3 Nb at 2.08–2.13 Å, 2 Li at 2.12–2.19 Å
O ×2; neighbours 3 Nb at 2.04–2.09 Å, 1 Li at 2.13 Å
Volume 460.2 Å³ per formula unit, formation energy −2.572 eV/atom

### LiNb13O33
Space group C2 (No. 5), 94 atoms in the conventional cell
Cell: a = 22.406 Å, b = 3.830 Å, c = 15.345 Å, β = 91.20 °
Li ×2; neighbours 2 O at 1.82 Å
Nb ×4; neighbours 6 O at 1.81–2.21 Å
Nb ×4; neighbours 6 O at 1.77–2.33 Å
Nb ×4; neighbours 6 O at 1.76–2.37 Å
Nb ×4; neighbours 6 O at 1.82–2.22 Å
Nb ×4; neighbours 6 O at 1.79–2.21 Å
Nb ×4; neighbours 6 O at 1.76–2.30 Å
Nb ×2; neighbours 6 O at 1.77–2.06 Å
O ×4; neighbours 2 Nb at 1.77–2.10 Å
O ×4; neighbours 2 Nb at 1.84–2.00 Å
O ×4; neighbours 1 Li at 1.82 Å, 2 Nb at 1.97–2.01 Å
O ×4; neighbours 2 Nb at 1.82–2.01 Å
O ×4; neighbours 2 Nb at 1.76–2.21 Å
O ×4; neighbours 2 Nb at 1.87–1.94 Å
O ×4; neighbours 2 Nb at 1.86–1.95 Å
O ×4; neighbours 4 Nb at 2.01–2.37 Å
O ×4; neighbours 2 Nb at 1.79–2.08 Å
O ×4; neighbours 2 Nb at 1.82–2.01 Å
O ×4; neighbours 3 Nb at 1.99–2.22 Å
O ×4; neighbours 2 Nb at 1.76–2.17 Å
O ×4; neighbours 3 Nb at 1.99–2.21 Å
O ×4; neighbours 3 Nb at 1.97–2.30 Å
O ×4; neighbours 3 Nb at 1.98–2.25 Å
O ×4; neighbours 2 Nb at 1.81–2.06 Å
O ×2; neighbours 2 Nb at 1.77–2.06 Å
Volume 658.2 Å³ per formula unit, formation energy −2.812 eV/atom

### Li5NbO5
Space group C2/m (No. 12), 22 atoms in the conventional cell
Cell: a = 9.645 Å, b = 3.997 Å, c = 5.765 Å, β = 108.80 °
Li ×4; neighbours 5 O at 1.92–2.35 Å
Li ×4; neighbours 5 O at 1.97–2.23 Å
Li ×2; neighbours 4 O at 1.95–2.11 Å
Nb ×2; neighbours 6 O at 1.97–2.00 Å
O ×4; neighbours 5 Li at 1.92–2.04 Å, 1 Nb at 1.97 Å
O ×4; neighbours 5 Li at 1.95–2.11 Å, 1 Nb at 1.97 Å
O ×2; neighbours 2 Nb at 2.00 Å, 4 Li at 2.23–2.35 Å
Volume 105.2 Å³ per formula unit, formation energy −2.492 eV/atom

### LiNb2O
Space group P6_3/mmc (No. 194), 8 atoms in the conventional cell
Cell: a = 2.858 Å, c = 16.506 Å
Li ×2; neighbours 6 Li at 2.86 Å, 6 Nb at 3.07 Å
Nb ×4; neighbours 3 O at 2.25 Å, 6 Nb at 2.86 Å, 3 Li at 3.07 Å
O ×2; neighbours 6 Nb at 2.25 Å
Volume 58.4 Å³ per formula unit, formation energy −0.676 eV/atom